# Crystal structure (computed, ±0.05 eV/atom)

MgCd3
Space group Imm2 (No. 44), 8 atoms in the conventional cell
Cell: a = 3.116 Å, b = 10.129 Å, c = 5.280 Å
Mg ×2 at 0.0000 0.0000 0.6647
Cd ×2 at 0.5000 0.0000 0.1693
Cd ×4 at 0.0000 0.7490 0.9996
Volume 83.3 Å³ per formula unit, formation energy −0.035 eV/atom